# Relaxed crystal structures (calculated, ±0.9 kcal/mol per atom)

In4Sn3O12
Space group P1 (No. 1), 19 atoms in the conventional cell
Cell: a = 6.134 Å, b = 6.200 Å, c = 6.227 Å, α = 99.47 °, β = 99.42 °, γ = 99.45 °
In ×1; neighbours 7 O at 2.08–2.48 Å
In ×1; neighbours 7 O at 2.09–2.79 Å
In ×1; neighbours 7 O at 2.10–2.68 Å
In ×1; neighbours 7 O at 2.09–2.61 Å
Sn ×1; neighbours 6 O at 2.04–2.08 Å
Sn ×1; neighbours 7 O at 2.01–2.68 Å
Sn ×1; neighbours 7 O at 2.01–2.56 Å
O ×1; neighbours 2 Sn at 2.01–2.14 Å, 2 In at 2.21–2.37 Å
O ×1; neighbours 1 Sn at 2.01 Å, 3 In at 2.17–2.25 Å
O ×1; neighbours 1 Sn at 2.07 Å, 3 In at 2.08–2.30 Å
O ×1; neighbours 1 Sn at 2.06 Å, 3 In at 2.09–2.33 Å
O ×1; neighbours 3 In at 2.10–2.19 Å, 1 Sn at 2.20 Å
O ×1; neighbours 2 In at 2.09–2.24 Å, 2 Sn at 2.09–2.22 Å
O ×1; neighbours 3 Sn at 2.08–2.12 Å, 1 In at 2.79 Å
O ×1; neighbours 2 Sn at 2.04 Å, 2 In at 2.20–2.68 Å
O ×1; neighbours 2 Sn at 2.05–2.08 Å, 2 In at 2.16–2.61 Å
O ×1; neighbours 2 Sn at 2.04–2.68 Å, 2 In at 2.11–2.15 Å
O ×1; neighbours 2 Sn at 2.04–2.56 Å, 2 In at 2.12–2.17 Å
O ×1; neighbours 1 Sn at 2.04 Å, 3 In at 2.14–2.48 Å
Volume 225.9 Å³ per formula unit, formation energy -840 kcal/mol

Sr2In2O5
Space group Ima2 (No. 46), 36 atoms in the conventional cell
Cell: a = 15.760 Å, b = 6.034 Å, c = 5.796 Å
Sr ×8; neighbours 8 O at 2.47–3.28 Å
In ×4; neighbours 6 O at 2.10–2.25 Å
In ×4; neighbours 4 O at 2.01–2.10 Å
O ×4; neighbours 2 In at 2.09 Å, 2 Sr at 2.50 Å
O ×8; neighbours 2 In at 2.01–2.25 Å, 3 Sr at 2.47–3.28 Å
O ×8; neighbours 2 In at 2.10–2.12 Å, 4 Sr at 2.62–2.79 Å
Volume 137.8 Å³ per formula unit, formation energy -508 kcal/mol

Sr2InTaO6
Space group P2_1/c (No. 14), 20 atoms in the conventional cell
Cell: a = 5.705 Å, b = 5.735 Å, c = 9.883 Å, β = 125.17 °
Sr ×4; neighbours 12 O at 2.51–3.37 Å
Ta ×2; neighbours 6 O at 1.98 Å
In ×2; neighbours 6 O at 2.14 Å
O ×4; neighbours 1 Ta at 1.98 Å, 1 In at 2.14 Å, 4 Sr at 2.53–3.37 Å
O ×4; neighbours 1 Ta at 1.98 Å, 1 In at 2.14 Å, 4 Sr at 2.53–3.36 Å
O ×4; neighbours 1 Ta at 1.98 Å, 1 In at 2.14 Å, 4 Sr at 2.51–3.22 Å
Volume 132.2 Å³ per formula unit, formation energy -700 kcal/mol

Sr2InTaO6
Space group C2/m (No. 12), 20 atoms in the conventional cell
Cell: a = 9.873 Å, b = 5.714 Å, c = 5.758 Å, β = 125.43 °
Sr ×4; neighbours 12 O at 2.49–3.27 Å
Ta ×2; neighbours 6 O at 1.98 Å
In ×2; neighbours 6 O at 2.13 Å
O ×4; neighbours 1 Ta at 1.98 Å, 1 In at 2.14 Å, 4 Sr at 2.49–3.27 Å
O ×8; neighbours 1 Ta at 1.98 Å, 1 In at 2.13 Å, 4 Sr at 2.60–3.14 Å
Volume 132.4 Å³ per formula unit, formation energy -699 kcal/mol

Sr2InTaO6
Space group Fm-3m (No. 225), 40 atoms in the conventional cell
Cell: a = 8.132 Å
Sr ×8; neighbours 12 O at 2.88 Å
Ta ×4; neighbours 6 O at 1.96 Å
In ×4; neighbours 6 O at 2.10 Å
O ×24; neighbours 1 Ta at 1.96 Å, 1 In at 2.10 Å, 4 Sr at 2.88 Å
Volume 134.4 Å³ per formula unit, formation energy -692 kcal/mol
Same arrangement of atoms: Cs2KTlI6, Cs2AgScCl6, Ba2ZrUO6, Cs2NaYI6

Sr3In2UO9
Space group P2_1/c (No. 14), 60 atoms in the conventional cell
Cell: a = 8.268 Å, b = 5.900 Å, c = 19.290 Å, β = 115.24 °
Sr ×4; neighbours 9 O at 2.43–3.11 Å
Sr ×4; neighbours 8 O at 2.48–3.12 Å
Sr ×4; neighbours 10 O at 2.43–3.34 Å
U ×4; neighbours 6 O at 2.06–2.08 Å
In ×4; neighbours 6 O at 2.09–2.21 Å
In ×2; neighbours 6 O at 2.06–2.23 Å
In ×2; neighbours 6 O at 2.15 Å
O ×4; neighbours 2 In at 2.09–2.16 Å, 3 Sr at 2.43–2.76 Å
O ×4; neighbours 1 U at 2.07 Å, 1 In at 2.18 Å, 3 Sr at 2.53–3.00 Å
O ×4; neighbours 1 U at 2.06 Å, 1 In at 2.23 Å, 3 Sr at 2.64–3.12 Å
O ×4; neighbours 2 In at 2.10–2.15 Å, 4 Sr at 2.48–3.34 Å
O ×4; neighbours 1 U at 2.08 Å, 1 In at 2.18 Å, 3 Sr at 2.60–3.11 Å
O ×4; neighbours 1 U at 2.07 Å, 1 In at 2.22 Å, 3 Sr at 2.53–2.97 Å
O ×4; neighbours 1 U at 2.06 Å, 1 In at 2.21 Å, 3 Sr at 2.53–3.29 Å
O ×4; neighbours 1 U at 2.08 Å, 1 In at 2.20 Å, 2 Sr at 2.59–2.68 Å
O ×4; neighbours 2 In at 2.06–2.16 Å, 3 Sr at 2.43–3.10 Å
Volume 212.8 Å³ per formula unit, formation energy -1006 kcal/mol

InTa7O19
Space group P-6c2 (No. 188), 54 atoms in the conventional cell
Cell: a = 6.159 Å, c = 19.952 Å
Ta ×12; neighbours 7 O at 1.90–2.40 Å
Ta ×2; neighbours 6 O at 2.01 Å
In ×2; neighbours 8 O at 2.30–2.71 Å
O ×12; neighbours 3 Ta at 1.98–2.40 Å
O ×6; neighbours 2 Ta at 1.90 Å
O ×4; neighbours 3 Ta at 2.00 Å, 1 In at 2.71 Å
O ×12; neighbours 2 Ta at 2.01–2.04 Å, 1 In at 2.30 Å
O ×4; neighbours 3 Ta at 1.98 Å
Volume 327.8 Å³ per formula unit, formation energy -1830 kcal/mol
Same arrangement of atoms: HoTa7O19, GdTa7O19, YTa7O19, LaTa7O19

InTa3O9
Space group Pnma (No. 62), 52 atoms in the conventional cell
Cell: a = 6.307 Å, b = 7.481 Å, c = 12.295 Å
Ta ×4; neighbours 6 O at 1.95–1.99 Å
Ta ×8; neighbours 7 O at 1.90–2.20 Å
In ×4; neighbours 9 O at 2.22–2.61 Å
O ×8; neighbours 3 Ta at 1.99–2.10 Å
O ×4; neighbours 2 Ta at 1.99 Å, 1 In at 2.22 Å
O ×8; neighbours 2 Ta at 1.96–2.05 Å, 1 In at 2.28 Å
O ×4; neighbours 2 Ta at 2.01 Å, 1 In at 2.38 Å
O ×4; neighbours 2 Ta at 1.90 Å, 1 In at 2.61 Å
O ×8; neighbours 2 Ta at 1.95–2.20 Å, 2 In at 2.22–2.58 Å
Volume 145.0 Å³ per formula unit, formation energy -836 kcal/mol

# Relaxed crystal structures (±3 kJ/mol per atom)

### TmInO3
Space group Pnma (No. 62), 20 atoms in the conventional cell
Cell: a = 5.745 Å, b = 8.072 Å, c = 5.415 Å
Tm ×4 at 0.0667 0.7500 0.9746
In ×4 at 0.0000 0.0000 0.5000
O ×4 at 0.0723 0.2500 0.6474
O ×8 at 0.1918 0.0775 0.1876
Volume 62.8 Å³ per formula unit, formation energy -1399 kJ/mol

### InVO4
Space group P2/c (No. 13), 12 atoms in the conventional cell
Cell: a = 4.723 Å, b = 5.586 Å, c = 4.931 Å, β = 92.45 °
V ×2 at 0.5000 0.8184 0.2500
In ×2 at 0.0000 0.2948 0.2500
O ×4 at 0.7116 0.0952 0.4555
O ×4 at 0.7491 0.6209 0.3884
Volume 65.0 Å³ per formula unit, formation energy -1248 kJ/mol

### In2W3O12
Space group Pbcn (No. 60), 68 atoms in the conventional cell
Cell: a = 13.338 Å, b = 9.663 Å, c = 9.750 Å
In ×8 at 0.1198 0.2509 0.9637
W ×8 at 0.8550 0.1009 0.8790
W ×4 at 0.0000 0.4754 0.2500
O ×8 at 0.4417 0.8714 0.1240
O ×8 at 0.0272 0.8255 0.0817
O ×8 at 0.2636 0.3249 0.0119
O ×8 at 0.1743 0.1336 0.7954
O ×8 at 0.6405 0.4193 0.9034
O ×8 at 0.0926 0.4181 0.8265
Volume 314.2 Å³ per formula unit, formation energy -3424 kJ/mol